Relaxed crystal structures (computed, machine-learned potential, ±0.05 eV/atom)

Be2BO4
Space group Pbca (No. 61), 56 atoms in the conventional cell
Cell: a = 4.435 Å, b = 9.483 Å, c = 12.730 Å
Be ×8 at 0.7367 0.5153 0.6924; neighbours 4 O at 1.61–1.64 Å
Be ×8 at 0.7229 0.7420 0.5642; neighbours 4 O at 1.61–1.64 Å
B ×8 at 0.2290 0.6172 0.6133; neighbours 3 O at 1.37 Å
O ×8 at 0.3794 0.5462 0.6907; neighbours 1 B at 1.37 Å, 2 Be at 1.61–1.64 Å
O ×8 at 0.9202 0.6135 0.6102; neighbours 1 B at 1.37 Å, 2 Be at 1.61 Å
O ×8 at 0.3822 0.6929 0.5388; neighbours 1 B at 1.37 Å, 2 Be at 1.61 Å
O ×8 at 0.8141 0.3522 0.6625; neighbours 2 Be at 1.63 Å
Volume 66.9 Å³ per formula unit, formation energy -2.599 eV/atom

KH4F5
Space group I4_1/a (No. 88), 40 atoms in the conventional cell, origin choice 2
Cell: a = 6.231 Å, c = 12.825 Å
K ×4 at 0.0000 0.2500 0.6250; neighbours 8 F at 2.71 Å
H ×16 at 0.6602 0.6312 0.5629; neighbours 1 F at 0.96 Å
F ×4 at 0.5000 0.7500 0.6250
F ×16 at 0.7660 0.5521 0.5245; neighbours 1 H at 0.96 Å, 2 K at 2.71 Å
Volume 124.5 Å³ per formula unit, formation energy -2.027 eV/atom

Tl2Ba2Mg3Mn4O12
Space group Pm (No. 6), 23 atoms in the conventional cell
Cell: a = 3.601 Å, b = 3.871 Å, c = 23.010 Å, β = 92.74 °
Ba ×1 at 0.9266 0.0000 0.3349; neighbours 10 O at 2.57–3.61 Å
Ba ×1 at 0.2412 0.5000 0.6588; neighbours 8 O at 2.56–3.59 Å
Mg ×1 at 0.8803 0.0000 0.1727; neighbours 5 O at 1.95–2.05 Å
Mg ×1 at 0.2016 0.5000 0.8286; neighbours 5 O at 1.94–2.07 Å
Mg ×1 at 0.8141 0.5000 0.9874; neighbours 5 O at 2.03–2.32 Å
Mn ×1 at 0.3461 0.0000 0.0598; neighbours 4 O at 1.91–2.01 Å
Mn ×1 at 0.6829 0.0000 0.7731; neighbours 5 O at 1.82–2.23 Å
Mn ×1 at 0.3965 0.5000 0.2282; neighbours 5 O at 1.89–1.98 Å
Mn ×1 at 0.2622 0.0000 0.9198; neighbours 5 O at 1.94–2.20 Å
Tl ×1 at 0.3511 0.5000 0.4563; neighbours 5 O at 2.34–3.07 Å
Tl ×1 at 0.9486 0.0000 0.5381; neighbours 3 O at 2.34–2.43 Å
O ×1 at 0.2259 0.0000 0.8239; neighbours 2 Mg at 1.94 Å, 3 Mn at 2.06–2.23 Å
O ×1 at 0.8550 0.0000 0.0877; neighbours 2 Mn at 1.91 Å, 1 Mg at 1.95 Å
O ×1 at 0.6943 0.0000 0.4385; neighbours 5 Tl at 2.34–3.07 Å, 2 Ba at 2.57–3.56 Å
O ×1 at 0.2388 0.5000 0.9145; neighbours 2 Mn at 1.94 Å, 2 Mg at 1.98–2.32 Å
O ×1 at 0.6763 0.5000 0.5739; neighbours 3 Tl at 2.34–2.90 Å, 2 Ba at 2.56–2.75 Å
O ×1 at 0.3919 0.0000 0.2106; neighbours 2 Mn at 1.98 Å, 2 Mg at 2.00 Å, 2 Ba at 3.37 Å
O ×1 at 0.8888 0.5000 0.2024; neighbours 2 Mn at 1.89 Å, 2 Mg at 2.05 Å, 2 Ba at 3.61 Å
O ×1 at 0.7649 0.0000 0.6955; neighbours 1 Mn at 1.82 Å, 4 Ba at 2.75–2.80 Å
O ×1 at 0.6873 0.5000 0.7844; neighbours 2 Mn at 1.95 Å, 2 Mg at 2.06 Å, 2 Ba at 3.24–3.59 Å
O ×1 at 0.3320 0.5000 0.0359; neighbours 2 Mn at 2.01 Å, 2 Mg at 2.11–2.13 Å
O ×1 at 0.7738 0.0000 0.9613; neighbours 2 Mg at 2.03 Å, 2 Mn at 2.03 Å
O ×1 at 0.4198 0.5000 0.3138; neighbours 1 Mn at 1.97 Å, 4 Ba at 2.69 Å
Volume 320.3 Å³ per formula unit, formation energy -2.142 eV/atom